Crystal structures (computed, ±5 kJ/mol per atom)

### Sm2PdGa12
Space group P4/nbm (No. 125), 30 atoms in the conventional cell
Cell: a = 6.017 Å, c = 15.391 Å
Sm ×4; neighbours 16 Ga at 3.14–3.98 Å, 1 Pd at 3.78 Å, 4 Sm at 4.25 Å
Ga ×4; neighbours 5 Ga at 2.41–2.60 Å, 4 Sm at 3.14 Å
Ga ×4; neighbours 5 Ga at 2.41–2.59 Å, 4 Sm at 3.36 Å
Ga ×8; neighbours 2 Pd at 2.53 Å, 7 Ga at 2.60–3.01 Å, 2 Sm at 3.21 Å
Ga ×8; neighbours 6 Ga at 2.55–3.00 Å, 2 Sm at 3.18–3.98 Å
Pd ×2; neighbours 8 Ga at 2.53 Å, 2 Sm at 3.78 Å
Volume 278.6 Å³ per formula unit, formation energy -727 kJ/mol
Same arrangement of atoms: Ce2NiGa12, Ce2CuGa12, Pr2NiGa12, Nd2PdGa12

### RhH12C8NO6
Space group Pnma (No. 62), 112 atoms in the conventional cell
Cell: a = 16.284 Å, b = 6.336 Å, c = 11.056 Å
H ×8; neighbours 1 C at 1.09 Å
H ×8; neighbours 1 C at 1.09 Å
H ×8; neighbours 1 C at 1.09 Å
H ×8; neighbours 1 C at 1.08 Å
H ×8; neighbours 1 C at 1.09 Å
H ×4; neighbours 1 C at 1.09 Å
H ×4; neighbours 1 C at 1.09 Å
Rh ×4; neighbours 2 C at 1.84 Å, 2 O at 2.05 Å
C ×4; neighbours 2 O at 1.22–1.29 Å, 1 C at 1.56 Å
C ×8; neighbours 3 H at 1.09 Å, 1 N at 1.49 Å
C ×4; neighbours 3 H at 1.08 Å, 1 N at 1.49 Å
C ×4; neighbours 3 H at 1.09 Å, 1 N at 1.49 Å
C ×4; neighbours 1 O at 1.14 Å, 1 Rh at 1.84 Å
C ×4; neighbours 1 O at 1.14 Å, 1 Rh at 1.84 Å
C ×4; neighbours 2 O at 1.23–1.29 Å, 1 C at 1.56 Å
N ×4; neighbours 4 C at 1.49 Å
O ×4; neighbours 1 C at 1.23 Å
O ×4; neighbours 1 C at 1.29 Å, 1 Rh at 2.05 Å
O ×4; neighbours 1 C at 1.14 Å
O ×4; neighbours 1 C at 1.14 Å
O ×4; neighbours 1 C at 1.22 Å
O ×4; neighbours 1 C at 1.29 Å, 1 Rh at 2.05 Å
Volume 285.2 Å³ per formula unit, formation energy -1387 kJ/mol

### Mo3WSe4S4
Space group P3m1 (No. 156), 12 atoms in the conventional cell
Cell: a = 3.208 Å, c = 34.034 Å
Mo ×1; neighbours 6 S at 2.41 Å
Mo ×1; neighbours 6 Se at 2.51 Å
Mo ×1; neighbours 6 Se at 2.51 Å
W ×1; neighbours 6 S at 2.42 Å
Se ×1; neighbours 3 Mo at 2.51 Å
Se ×1; neighbours 3 Mo at 2.51 Å
Se ×1; neighbours 3 Mo at 2.51 Å
Se ×1; neighbours 3 Mo at 2.51 Å
S ×1; neighbours 3 W at 2.42 Å
S ×1; neighbours 3 Mo at 2.41 Å
S ×1; neighbours 3 Mo at 2.41 Å
S ×1; neighbours 3 W at 2.42 Å
Volume 303.4 Å³ per formula unit, formation energy -942 kJ/mol

### Mg2Co3WS8
Space group R-3m (No. 166), 42 atoms in the conventional cell
Cell: a = 6.985 Å, c = 17.285 Å
Mg ×6; neighbours 4 S at 2.41 Å
Co ×9; neighbours 6 S at 2.30–2.32 Å
W ×3; neighbours 6 S at 2.43 Å
S ×18; neighbours 2 Co at 2.30 Å, 1 Mg at 2.41 Å, 1 W at 2.43 Å
S ×6; neighbours 3 Co at 2.32 Å, 1 Mg at 2.42 Å
Volume 243.5 Å³ per formula unit, formation energy -962 kJ/mol
Same arrangement of atoms: Mg2NiMn3S8, Li2V3WO8, Mg2In3TiS8, Mg2ScMo3S8